Crystal structure (computed, ±0.7 kcal/mol per atom)

### WSbNO6
Space group Cc (No. 9), 36 atoms in the conventional cell
Cell: a = 10.085 Å, b = 10.440 Å, c = 7.014 Å, β = 132.44 °
Sb ×4 at 0.5024 0.5012 0.9992; neighbours 6 O at 1.92–2.04 Å
W ×4 at 0.2257 0.7276 0.9865; neighbours 6 O at 1.74–2.20 Å
N ×4 at 0.9929 0.6175 0.2435
O ×4 at 0.9981 0.6898 0.7539; neighbours 2 W at 1.74–2.20 Å
O ×4 at 0.5101 0.5746 0.7560; neighbours 2 Sb at 1.92 Å
O ×4 at 0.8191 0.8692 0.3812; neighbours 1 W at 1.84 Å, 1 Sb at 1.97 Å
O ×4 at 0.6918 0.3791 0.1007; neighbours 1 W at 1.90 Å, 1 Sb at 1.99 Å
O ×4 at 0.8080 0.8781 0.7528; neighbours 1 W at 1.82 Å, 1 Sb at 1.98 Å
O ×4 at 0.7020 0.3781 0.7773; neighbours 1 Sb at 2.04 Å, 1 W at 2.05 Å
Volume 136.2 Å³ per formula unit, formation energy -171 kcal/mol

Crystal structures (±3 kJ/mol per atom)

ScN3Se3O12
Space group P-1 (No. 2), 38 atoms in the conventional cell
Cell: a = 8.975 Å, b = 8.988 Å, c = 9.001 Å, α = 107.94 °, β = 107.85 °, γ = 107.70 °
Sc ×1; neighbours 6 O at 2.08 Å
Sc ×1; neighbours 6 O at 2.09 Å
Se ×2; neighbours 3 O at 1.64–1.86 Å
Se ×2; neighbours 3 O at 1.64–1.86 Å
Se ×2; neighbours 3 O at 1.64–1.86 Å
N ×2; neighbours 2 O at 1.17–1.41 Å
N ×2; neighbours 2 O at 1.17–1.41 Å
N ×2; neighbours 2 O at 1.17–1.42 Å
O ×2; neighbours 1 N at 1.17 Å
O ×2; neighbours 1 N at 1.17 Å
O ×2; neighbours 1 N at 1.17 Å
O ×2; neighbours 1 Se at 1.64 Å, 1 Sc at 2.08 Å
O ×2; neighbours 1 Se at 1.64 Å, 1 Sc at 2.08 Å
O ×2; neighbours 1 Se at 1.64 Å, 1 Sc at 2.08 Å
O ×2; neighbours 1 Se at 1.65 Å, 1 Sc at 2.09 Å
O ×2; neighbours 1 Se at 1.65 Å, 1 Sc at 2.09 Å
O ×2; neighbours 1 Se at 1.65 Å, 1 Sc at 2.09 Å
O ×2; neighbours 1 N at 1.41 Å, 1 Se at 1.86 Å
O ×2; neighbours 1 N at 1.41 Å, 1 Se at 1.86 Å
O ×2; neighbours 1 N at 1.42 Å, 1 Se at 1.86 Å
Volume 295.3 Å³ per formula unit, formation energy -1633 kJ/mol

NSeO4
Space group P1 (No. 1), 18 atoms in the conventional cell
Cell: a = 6.782 Å, b = 7.271 Å, c = 7.453 Å, α = 116.66 °, β = 91.93 °, γ = 112.18 °
Se ×1; neighbours 3 O at 1.62–2.14 Å
Se ×1; neighbours 3 O at 1.64–1.88 Å
Se ×1; neighbours 4 O at 1.60–1.74 Å
N ×1; neighbours 1 O at 1.07 Å
N ×1; neighbours 1 O at 1.08 Å
N ×1; neighbours 2 O at 1.19–1.20 Å
O ×1; neighbours 1 N at 1.19 Å
O ×1; neighbours 1 N at 1.20 Å
O ×1; neighbours 1 N at 1.08 Å
O ×1; neighbours 1 N at 1.07 Å
O ×1; neighbours 1 Se at 1.64 Å
O ×1; neighbours 1 Se at 1.62 Å
O ×1; neighbours 1 Se at 1.62 Å
O ×1; neighbours 1 Se at 1.68 Å
O ×1; neighbours 2 Se at 1.67–2.14 Å
O ×1; neighbours 2 Se at 1.74–1.88 Å
O ×1; neighbours 1 Se at 1.60 Å
O ×1; neighbours 1 Se at 1.61 Å
Volume 98.3 Å³ per formula unit, formation energy -178 kJ/mol

N3Se2O8
Space group P1 (No. 1), 13 atoms in the conventional cell
Cell: a = 5.672 Å, b = 6.266 Å, c = 6.563 Å, α = 64.61 °, β = 88.17 °, γ = 74.16 °
Se ×1; neighbours 4 O at 1.59–1.80 Å
Se ×1; neighbours 4 O at 1.59–1.79 Å
N ×1; neighbours 1 O at 1.07 Å
N ×1; neighbours 1 N at 1.10 Å
N ×1; neighbours 1 N at 1.10 Å
O ×1; neighbours 1 Se at 1.66 Å
O ×1; neighbours 1 Se at 1.61 Å
O ×1; neighbours 1 N at 1.07 Å
O ×1; neighbours 1 Se at 1.60 Å
O ×1; neighbours 1 Se at 1.59 Å
O ×1; neighbours 1 Se at 1.69 Å
O ×1; neighbours 1 Se at 1.59 Å
O ×1; neighbours 2 Se at 1.79–1.80 Å
Volume 201.8 Å³ per formula unit, formation energy -268 kJ/mol

NSe2O6
Space group P2_12_12_1 (No. 19), 36 atoms in the conventional cell
Cell: a = 4.572 Å, b = 6.181 Å, c = 20.026 Å
Se ×4; neighbours 4 O at 1.58–1.78 Å
Se ×4; neighbours 3 O at 1.60–1.88 Å
N ×4
O ×4; neighbours 1 O at 1.45 Å, 1 Se at 1.83 Å
O ×4; neighbours 1 Se at 1.58 Å
O ×4; neighbours 1 O at 1.45 Å, 1 Se at 1.88 Å
O ×4; neighbours 1 Se at 1.60 Å
O ×4; neighbours 1 Se at 1.58 Å
O ×4; neighbours 2 Se at 1.77 Å
Volume 141.5 Å³ per formula unit, formation energy 191 kJ/mol